Isostructural EScZn2, E = Dy, Ho, Er and Tm, Fm-3m (No. 225) (computed, ±0.05 eV/atom)

| compound | a (Å) | volume per formula unit (Å³) | E–Zn distance (Å) | formation energy (eV/atom) |
| --- | --- | --- | --- | --- |
| DyScZn2 | 6.890 | 81.8 | 2.98 | -0.349 |
| HoScZn2 | 6.871 | 81.1 | 2.98 | -0.358 |
| ErScZn2 | 6.854 | 80.5 | 2.97 | -0.356 |
| TmScZn2 | 6.842 | 80.1 | 2.96 | -0.352 |

---

Relaxed crystal structures (±5 kJ/mol per atom)

### ScZn3
Space group P6_3/mmc (No. 194), 8 atoms in the conventional cell
Cell: a = 5.869 Å, c = 4.386 Å
Sc ×2; neighbours 12 Zn at 2.82–2.94 Å, 6 Sc at 4.04 Å
Zn ×6; neighbours 6 Zn at 2.73–2.80 Å, 4 Sc at 2.82–2.94 Å
Volume 65.4 Å³ per formula unit, formation energy -110 kJ/mol

### ZnCO3
Space group R-3c (No. 167), 30 atoms in the conventional cell
Cell: a = 4.636 Å, c = 14.905 Å
Zn ×6; neighbours 6 O at 2.10 Å
C ×6; neighbours 3 O at 1.28 Å
O ×18; neighbours 1 C at 1.28 Å, 2 Zn at 2.10 Å
Volume 46.2 Å³ per formula unit, formation energy -829 kJ/mol

### Tb2AlGe6
Space group C2/m (No. 12), 36 atoms in the conventional cell
Cell: a = 8.239 Å, b = 8.486 Å, c = 10.458 Å, β = 101.92 °
Tb ×8; neighbours 10 Ge at 3.02–3.36 Å, 2 Al at 3.26–3.30 Å, 6 Tb at 3.83–4.30 Å
Al ×4; neighbours 5 Ge at 2.46–2.57 Å, 4 Tb at 3.26–3.30 Å
Ge ×4; neighbours 1 Al at 2.46 Å, 2 Ge at 2.50–2.60 Å, 6 Tb at 3.06–3.20 Å
Ge ×4; neighbours 3 Ge at 2.50 Å, 1 Al at 2.53 Å, 2 Tb at 3.14 Å
Ge ×4; neighbours 2 Ge at 2.60 Å, 6 Tb at 3.02–3.36 Å
Ge ×4; neighbours 3 Ge at 2.49–2.51 Å, 1 Al at 2.53 Å, 2 Tb at 3.11 Å
Ge ×8; neighbours 3 Ge at 2.48–2.51 Å, 1 Al at 2.57 Å, 2 Tb at 3.08 Å
Volume 178.8 Å³ per formula unit, formation energy -409 kJ/mol

---

Relaxed crystal structures (±0.7 kcal/mol per atom)

### Na3ZnScSiS2O12
Space group Cc (No. 9), 240 atoms in the conventional cell
Cell: a = 15.547 Å, b = 8.871 Å, c = 21.720 Å, β = 91.11 °
Na ×4 at 0.5078 0.1389 0.7518; neighbours 7 O at 2.32–2.91 Å
Na ×4 at 0.8252 0.2093 0.7819; neighbours 7 O at 2.35–3.02 Å
Na ×4 at 0.6751 0.6613 0.4097; neighbours 8 O at 2.35–3.02 Å
Na ×4 at 0.9742 0.6888 0.4183; neighbours 7 O at 2.31–2.84 Å
Na ×4 at 0.8471 0.1195 0.0723; neighbours 7 O at 2.32–2.65 Å
Na ×4 at 0.5121 0.1526 0.0998; neighbours 8 O at 2.25–3.03 Å
Na ×4 at 0.5002 0.5114 0.5026; neighbours 6 O at 2.36–2.60 Å
Na ×4 at 0.6698 0.9777 0.1717; neighbours 6 O at 2.34–2.54 Å
Na ×4 at 0.8316 0.5332 0.8404; neighbours 6 O at 2.34–2.64 Å
Sc ×4 at 0.9949 0.9932 0.3497; neighbours 6 O at 1.93–2.26 Å
Sc ×4 at 0.6695 0.9837 0.0205; neighbours 6 O at 1.99–2.22 Å
Sc ×4 at 0.8412 0.5115 0.6857; neighbours 6 O at 1.95–2.29 Å
Zn ×4 at 0.5083 0.5190 0.6498; neighbours 5 O at 1.90–2.29 Å
Zn ×4 at 0.6649 0.0239 0.3181; neighbours 5 O at 1.89–2.30 Å
Zn ×4 at 0.8350 0.4547 0.9870; neighbours 5 O at 1.91–2.31 Å
Si ×4 at 0.5027 0.8093 0.7490; neighbours 4 O at 1.60–1.67 Å
Si ×4 at 0.8095 0.8652 0.4166; neighbours 4 O at 1.62–1.65 Å
Si ×4 at 0.9891 0.3238 0.0846; neighbours 4 O at 1.62–1.65 Å
S ×4 at 0.8522 0.8659 0.7393; neighbours 4 O at 1.45–1.49 Å
S ×4 at 0.6536 0.3783 0.7533; neighbours 4 O at 1.44–1.48 Å
S ×4 at 0.6656 0.3109 0.4137; neighbours 4 O at 1.45–1.50 Å
S ×4 at 0.5137 0.8545 0.4188; neighbours 4 O at 1.46–1.48 Å
S ×4 at 0.8269 0.7657 0.0807; neighbours 4 O at 1.45–1.48 Å
S ×4 at 0.6846 0.3357 0.0786; neighbours 4 O at 1.46–1.50 Å
O ×4 at 0.9982 0.2129 0.6866; neighbours 1 Si at 1.60 Å, 1 Zn at 1.90 Å, 1 Na at 2.25 Å
O ×4 at 0.8827 0.9083 0.6789; neighbours 1 S at 1.45 Å, 1 Zn at 2.29 Å, 1 Na at 2.38 Å
O ×4 at 0.6084 0.4565 0.7043; neighbours 1 S at 1.44 Å, 1 Zn at 2.01 Å
O ×4 at 0.9884 0.8003 0.3086; neighbours 1 Si at 1.64 Å, 1 Sc at 1.93 Å, 2 Na at 2.59 Å
O ×4 at 0.6144 0.5870 0.3135; neighbours 1 S at 1.48 Å, 1 Sc at 2.20 Å, 1 Na at 2.37 Å
O ×4 at 0.9253 0.1234 0.2848; neighbours 1 S at 1.49 Å, 1 Sc at 2.11 Å, 1 Na at 2.58 Å
O ×4 at 0.6698 0.2347 0.3546; neighbours 1 S at 1.45 Å, 1 Zn at 2.03 Å
O ×4 at 0.5440 0.9280 0.3627; neighbours 1 S at 1.47 Å, 1 Zn at 2.30 Å, 2 Na at 2.53–2.84 Å
O ×4 at 0.7390 0.8912 0.3617; neighbours 1 Si at 1.62 Å, 1 Zn at 1.89 Å, 2 Na at 2.38–2.50 Å
O ×4 at 0.6620 0.7987 0.9641; neighbours 1 S at 1.47 Å, 1 Sc at 2.05 Å
O ×4 at 0.7704 0.0788 0.9812; neighbours 1 Si at 1.62 Å, 1 Sc at 1.99 Å, 1 Na at 2.32 Å
O ×4 at 0.5686 0.1011 0.9723; neighbours 1 S at 1.48 Å, 1 Sc at 2.14 Å, 2 Na at 2.96–3.02 Å
O ×4 at 0.8078 0.6529 0.0342; neighbours 1 S at 1.45 Å, 1 Zn at 2.08 Å
O ×4 at 0.7168 0.3740 0.0177; neighbours 1 S at 1.46 Å, 1 Zn at 2.09 Å, 1 Na at 2.44 Å
O ×4 at 0.9307 0.3482 0.0228; neighbours 1 Si at 1.62 Å, 1 Zn at 1.91 Å, 2 Na at 2.40–2.65 Å
O ×4 at 0.8297 0.3034 0.6426; neighbours 1 S at 1.48 Å, 1 Sc at 2.08 Å, 1 Na at 3.03 Å
O ×4 at 0.9386 0.5989 0.6430; neighbours 1 Si at 1.65 Å, 1 Sc at 1.95 Å, 2 Na at 2.60–2.68 Å
O ×4 at 0.7377 0.5945 0.6268; neighbours 1 S at 1.46 Å, 1 Sc at 2.16 Å
O ×4 at 0.9087 0.1579 0.5688; neighbours 1 S at 1.47 Å, 3 Na at 2.41–2.64 Å
O ×4 at 0.9983 0.8573 0.5911; neighbours 1 Si at 1.62 Å, 1 Zn at 1.92 Å, 2 Na at 2.36–2.39 Å
O ×4 at 0.5941 0.6214 0.5807; neighbours 1 S at 1.46 Å, 1 Zn at 2.22 Å, 2 Na at 2.42 Å
O ×4 at 0.5833 0.3979 0.4177; neighbours 1 S at 1.50 Å, 1 Sc at 2.17 Å, 3 Na at 2.48–2.75 Å
O ×4 at 0.5217 0.6888 0.4137; neighbours 1 S at 1.48 Å, 1 Sc at 2.26 Å, 2 Na at 2.40–2.52 Å
O ×4 at 0.9032 0.9447 0.4073; neighbours 1 Si at 1.63 Å, 1 Sc at 1.96 Å, 2 Na at 2.53–2.60 Å
O ×4 at 0.5874 0.0829 0.2523; neighbours 1 Si at 1.63 Å, 1 Zn at 1.92 Å, 2 Na at 2.32–2.38 Å
O ×4 at 0.6512 0.7852 0.2437; neighbours 1 S at 1.47 Å, 3 Na at 2.34–2.81 Å
O ×4 at 0.7811 0.0359 0.2557; neighbours 1 S at 1.46 Å, 1 Zn at 2.28 Å, 2 Na at 2.35–2.54 Å
O ×4 at 0.7582 0.8815 0.0831; neighbours 1 S at 1.48 Å, 1 Sc at 2.12 Å, 2 Na at 2.54 Å
O ×4 at 0.6893 0.1686 0.0879; neighbours 1 S at 1.50 Å, 1 Sc at 2.22 Å, 3 Na at 2.51–2.78 Å
O ×4 at 0.5792 0.9180 0.0814; neighbours 1 Si at 1.63 Å, 1 Sc at 2.03 Å, 2 Na at 2.36–2.45 Å
O ×4 at 0.7369 0.5845 0.9200; neighbours 1 S at 1.45 Å, 2 Na at 2.34–2.39 Å
O ×4 at 0.8256 0.3183 0.9137; neighbours 1 Si at 1.65 Å, 1 Zn at 2.00 Å, 4 Na at 2.31–3.02 Å
O ×4 at 0.9244 0.6017 0.9280; neighbours 1 S at 1.46 Å, 1 Zn at 2.31 Å, 2 Na at 2.44–2.70 Å
O ×4 at 0.9176 0.4235 0.7520; neighbours 1 Si at 1.67 Å, 1 Sc at 2.01 Å, 3 Na at 2.37–2.55 Å
O ×4 at 0.8247 0.7068 0.7418; neighbours 1 S at 1.48 Å, 1 Sc at 2.14 Å, 2 Na at 2.64–2.91 Å
O ×4 at 0.7447 0.4278 0.7565; neighbours 1 S at 1.48 Å, 1 Sc at 2.29 Å, 2 Na at 2.37–2.43 Å
Volume 249.6 Å³ per formula unit, formation energy -1082 kcal/mol

---

### Mn2TeSe
Space group R-3m (No. 166), 12 atoms in the conventional cell
Cell: a = 3.986 Å, c = 19.571 Å
Mn ×6 at 0.6667 0.3333 0.5894; neighbours 3 Se at 2.75 Å, 3 Te at 2.89 Å
Te ×3 at 0.0000 0.0000 0.5000; neighbours 6 Mn at 2.89 Å
Se ×3 at 0.3333 0.6667 0.6667; neighbours 6 Mn at 2.75 Å
Volume 89.7 Å³ per formula unit, formation energy -68 kcal/mol

---

### Sr2LaTi2Nb3O15
Space group Pba2 (No. 32), 46 atoms in the conventional cell
Cell: a = 12.252 Å, b = 12.296 Å, c = 3.946 Å
Sr ×4 at 0.3017 0.6330 0.0228; neighbours 11 O at 2.54–3.13 Å
La ×2 at 0.5000 0.0000 0.0143; neighbours 12 O at 2.52–2.90 Å
Ti ×4 at 0.2909 0.9166 0.5339; neighbours 6 O at 1.79–2.18 Å
Nb ×4 at 0.5789 0.7848 0.5156; neighbours 6 O at 1.89–2.08 Å
Nb ×2 at 0.0000 0.0000 0.5331; neighbours 6 O at 1.83–2.12 Å
O ×4 at 0.3424 0.4982 0.4924; neighbours 1 Ti at 1.92 Å, 1 Nb at 1.94 Å, 2 Sr at 2.54–2.72 Å
O ×4 at 0.9845 0.8396 0.4771; neighbours 2 Nb at 1.92–1.99 Å, 2 Sr at 2.89–3.13 Å
O ×4 at 0.3017 0.9288 0.9842; neighbours 2 Ti at 1.79–2.18 Å, 1 La at 2.58 Å, 1 Sr at 2.82 Å
O ×4 at 0.5821 0.7992 0.9915; neighbours 2 Nb at 1.89–2.08 Å, 1 La at 2.67 Å, 1 Sr at 2.82 Å
O ×4 at 0.4434 0.8763 0.4921; neighbours 1 Ti at 1.94 Å, 1 Nb at 2.01 Å, 2 La at 2.52–2.65 Å
O ×4 at 0.6448 0.9309 0.4761; neighbours 1 Nb at 1.98 Å, 1 Ti at 2.05 Å, 2 La at 2.68–2.90 Å, 2 Sr at 2.74–2.99 Å
O ×4 at 0.2283 0.7731 0.4925; neighbours 1 Ti at 1.93 Å, 1 Nb at 1.97 Å, 2 Sr at 2.68–2.86 Å
O ×2 at 0.0000 0.0000 0.9967; neighbours 2 Nb at 1.83–2.12 Å, 2 Sr at 2.93 Å
Volume 297.2 Å³ per formula unit, formation energy -1723 kcal/mol

---

Relaxed crystal structures (±0.03 eV/atom)

Na3Sc2Zr2P5SO24
Space group P1 (No. 1), 111 atoms in the conventional cell
Cell: a = 8.808 Å, b = 8.828 Å, c = 22.317 Å, α = 89.75 °, β = 89.78 °, γ = 60.10 °
Na: neighbours 6 to 8 O at 2.33–2.96 Å
Zr: neighbours 6 O at 1.98–2.21 Å
Sc: neighbours 6 O at 1.99–2.15 Å
P: neighbours 4 O at 1.51–1.56 Å
S: neighbours 4 O at 1.45–1.48 Å
O: neighbours 0 to 1 S at 1.45–1.48 Å, 0 to 1 Zr at 1.98–2.21 Å, 0 to 1 P at 1.51–1.56 Å, 0 to 2 Na at 2.33–2.96 Å, 0 to 1 Sc at 1.99–2.15 Å
Volume 501.4 Å³ per formula unit, formation energy -2.925 eV/atom

---

Cu3NdFe4O12
Space group Im-3 (No. 204), 40 atoms in the conventional cell
Cell: a = 7.358 Å
Nd ×2 at 0.5000 0.5000 0.5000; neighbours 12 O at 2.59 Å
Fe ×8 at 0.7500 0.7500 0.2500; neighbours 6 O at 1.99 Å
Cu ×6 at 0.5000 0.0000 0.5000; neighbours 4 O at 1.86 Å
O ×24 at 0.1900 0.5000 0.6672; neighbours 1 Cu at 1.86 Å, 2 Fe at 1.99 Å, 1 Nd at 2.59 Å
Volume 199.2 Å³ per formula unit, formation energy -1.590 eV/atom

---

InSe
Space group P-6m2 (No. 187), 8 atoms in the conventional cell
Cell: a = 3.997 Å, c = 16.614 Å
In ×2 at 0.3333 0.6667 0.5831; neighbours 3 Se at 2.63 Å, 1 In at 2.76 Å
In ×2 at 0.6667 0.3333 0.9168; neighbours 3 Se at 2.63 Å, 1 In at 2.76 Å
Se ×2 at 0.0000 0.0000 0.8411; neighbours 3 In at 2.63 Å
Se ×2 at 0.6667 0.3333 0.6589; neighbours 3 In at 2.63 Å
Volume 57.5 Å³ per formula unit, formation energy -0.632 eV/atom

---

LiSmS2O8
Space group P-4n2 (No. 118), 24 atoms in the conventional cell
Cell: a = 7.548 Å, c = 6.028 Å
Li ×2 at 0.5000 0.0000 0.2500; neighbours 4 O at 1.86 Å
Sm ×2 at 0.5000 0.0000 0.7500; neighbours 8 O at 2.41–2.46 Å
S ×4 at 0.7212 0.7788 0.2500; neighbours 4 O at 1.46–1.49 Å
O ×8 at 0.6789 0.9086 0.4290; neighbours 1 S at 1.49 Å, 1 Li at 1.86 Å, 1 Sm at 2.46 Å
O ×8 at 0.7031 0.5974 0.3325; neighbours 1 S at 1.46 Å, 1 Sm at 2.41 Å
Volume 171.7 Å³ per formula unit, formation energy -2.179 eV/atom

---

Crystal structures of Na3ScZrSiP2O12 (±3 kcal/mol)

A) Cc, 258.5 Å³ per formula unit, energy above the lowest 0.0 kcal/mol; a = 15.514 Å, b = 9.004 Å, c = 8.971 Å, β = 124.4 °
   Na: 6 to 8 O at 2.29–2.97 Å
   Zr: 6 O at 2.02–2.17 Å
   Sc: 6 O at 1.93–2.22 Å
   Si: 4 O at 1.60–1.64 Å
   P: 4 O at 1.52–1.55 Å
   O: 0 to 1 Si at 1.60–1.64 Å, 0 to 1 Sc at 1.93–2.22 Å, 1 to 3 Na at 2.29–2.97 Å, 0 to 1 P at 1.52–1.55 Å, 0 to 1 Zr at 2.02–2.17 Å

B) Cc, 257.6 Å³ per formula unit, energy above the lowest 0.9 kcal/mol; a = 15.599 Å, b = 8.981 Å, c = 22.069 Å, β = 90.3 °
   Na: 6 to 8 O at 2.33–3.01 Å
   Zr: 6 O at 1.97–2.17 Å
   Sc: 6 O at 1.99–2.19 Å
   Si: 4 O at 1.60–1.66 Å
   P: 4 O at 1.51–1.56 Å
   O: 0 to 1 P at 1.51–1.56 Å, 0 to 1 Sc at 1.99–2.19 Å, 0 to 3 Na at 2.33–3.01 Å, 0 to 1 Si at 1.60–1.66 Å, 0 to 1 Zr at 1.97–2.17 Å

---

Crystal structures of Sc4Zr3O12

A) P-1, 220.4 Å³ per formula unit, energy above the lowest 1.2 kcal/mol; a = 6.140 Å, b = 6.169 Å, c = 12.205 Å, α = 99.4 °, β = 99.4 °, γ = 99.8 °
   Zr: 6 to 7 O at 2.04–2.52 Å
   Sc: 7 O at 2.05–2.65 Å
   O: 1 to 3 Zr at 2.04–2.52 Å, 1 to 3 Sc at 2.05–2.65 Å

B) P1, 220.4 Å³ per formula unit, energy above the lowest 1.4 kcal/mol; a = 6.125 Å, b = 6.149 Å, c = 12.278 Å, α = 99.6 °, β = 99.5 °, γ = 99.6 °
   Zr: 6 to 7 O at 2.05–2.46 Å
   Sc: 7 O at 2.04–2.70 Å
   O: 1 to 3 Zr at 2.05–2.46 Å, 1 to 3 Sc at 2.04–2.70 Å

C) P1, 219.6 Å³ per formula unit, energy above the lowest 0.0 kcal/mol; a = 6.121 Å, b = 6.155 Å, c = 29.575 Å, α = 90.1 °, β = 90.1 °, γ = 99.7 °
   Zr: 6 to 7 O at 2.03–2.46 Å
   Sc: 6 to 7 O at 2.05–2.72 Å
   O: 1 to 3 Zr at 2.03–2.46 Å, 1 to 3 Sc at 2.05–2.72 Å

---

Average K voltages between lowest structures, 0 K (±0.13 V)

composition without K: NiSe, Ni3Se4, SbSe2, SnSe2, SnSe2, SnSe3, TaSe2
step: NiSe to KNi2Se2, Ni3Se4 to K2Ni3Se4, KSb2Se4 to KSbSe2, SnSe2 to KSn2Se4, KSn2Se4 to KSnSe2, K2SnSe3 to K3SnSe3, TaSe2 to K2Ta3Se6
K per unit of it: 0 to 0.5, 0 to 2, 0.5 to 1, 0 to 0.5, 0.5 to 1, 2 to 3, 0 to 0.67
voltage against K metal (V): 1.68, 2.04, 2.36, 2.31, 1.96, 1.94, 1.52

---

Reactions of In2Se3 with selenides of the alkaline earth metals (±0.2 eV)

| element | reaction | reaction energy per formula unit formed (eV) | change in volume (%) |
| --- | --- | --- | --- |
| Mg | MgSe + In2Se3 = MgIn2Se4 | -0.11 | 2.8 |
| Sr | SrSe + In2Se3 = SrIn2Se4 | -0.35 | -0.5 |
| Ba | BaSe + In2Se3 = BaIn2Se4 | -0.65 | 1.0 |